# Crystal structures (computed, ±3 kJ/mol per atom)

CsKFe4S6
Space group Amm2 (No. 38), 24 atoms in the conventional cell
Cell: a = 5.435 Å, b = 9.241 Å, c = 11.225 Å
Cs ×2 at 0.5000 0.0000 0.6688; neighbours 10 S at 3.50–3.71 Å
K ×2 at 0.0000 0.0000 0.3273; neighbours 10 S at 3.44–3.88 Å
Fe ×8 at 0.7499 0.6482 0.4986; neighbours 4 S at 2.21–2.32 Å
S ×4 at 0.5000 0.7841 0.3902; neighbours 2 Fe at 2.21 Å, 2 K at 3.44 Å, 2 Cs at 3.61–3.71 Å
S ×4 at 0.0000 0.7700 0.6164; neighbours 2 Fe at 2.21 Å, 2 K at 3.44–3.88 Å, 2 Cs at 3.50 Å
S ×2 at 0.5000 0.0000 0.1130; neighbours 4 Fe at 2.32 Å, 2 K at 3.63 Å
S ×2 at 0.0000 0.0000 0.8833; neighbours 4 Fe at 2.32 Å, 2 Cs at 3.63 Å
Volume 281.9 Å³ per formula unit, formation energy -932 kJ/mol

---

Cs3Li2FeMo4O16
Space group I-42d (No. 122), 104 atoms in the conventional cell
Cell: a = 12.041 Å, c = 12.157 Å
Cs ×8 at 0.6338 0.2500 0.1250; neighbours 12 O at 3.16–3.39 Å
Cs ×4 at 0.5000 0.5000 0.5000; neighbours 12 O at 3.22–3.33 Å
Li ×8 at 0.6239 0.7500 0.6250; neighbours 4 O at 1.92 Å
Fe ×4 at 0.0000 0.0000 0.5000; neighbours 4 O at 1.85 Å
Mo ×16 at 0.3501 0.1002 0.0245; neighbours 4 O at 1.73–1.85 Å
O ×16 at 0.0313 0.1558 0.2135; neighbours 1 Mo at 1.75 Å, 1 Li at 1.92 Å, 2 Cs at 3.22–3.30 Å
O ×16 at 0.2181 0.1604 0.0325; neighbours 1 Mo at 1.75 Å, 1 Li at 1.93 Å, 2 Cs at 3.16–3.28 Å
O ×16 at 0.0687 0.3152 0.4426; neighbours 1 Mo at 1.73 Å, 3 Cs at 3.20–3.39 Å
O ×16 at 0.9159 0.5935 0.6621; neighbours 1 Mo at 1.85 Å, 1 Fe at 1.85 Å, 2 Cs at 3.26–3.30 Å
Volume 440.6 Å³ per formula unit, formation energy -5413 kJ/mol
Same arrangement of atoms: Rb3Li2GaMo4O16, Cs3Li2AlMo4O16, Cs3Li2GaMo4O16